Relaxed crystal structures (calculated, from a machine-learned potential, ±5 kJ/mol per atom)

LiBa4Mo2N7
Space group P2/c (No. 13), 56 atoms in the conventional cell
Cell: a = 10.362 Å, b = 6.415 Å, c = 17.113 Å, β = 117.32 °
Ba ×4; neighbours 7 N at 2.89–3.09 Å
Ba ×4; neighbours 7 N at 2.70–3.56 Å
Ba ×4; neighbours 7 N at 2.73–3.16 Å
Ba ×2; neighbours 8 N at 2.68–3.38 Å
Ba ×2; neighbours 8 N at 2.70–3.55 Å
Li ×4; neighbours 4 N at 1.96–2.39 Å
Mo ×4; neighbours 4 N at 1.83–1.94 Å
Mo ×4; neighbours 4 N at 1.82–1.96 Å
N ×4; neighbours 1 Mo at 1.86 Å, 1 Li at 2.14 Å, 4 Ba at 2.68–3.16 Å
N ×4; neighbours 1 Mo at 1.82 Å, 2 Li at 1.96–2.16 Å, 3 Ba at 2.70–3.28 Å
N ×4; neighbours 1 Mo at 1.83 Å, 4 Ba at 2.75–3.02 Å
N ×4; neighbours 1 Mo at 1.83 Å, 1 Li at 2.39 Å, 4 Ba at 2.70–3.56 Å
N ×4; neighbours 1 Mo at 1.85 Å, 5 Ba at 2.75–3.08 Å
N ×4; neighbours 1 Mo at 1.84 Å, 5 Ba at 2.73–3.35 Å
N ×2; neighbours 2 Mo at 1.96 Å, 4 Ba at 2.98–3.09 Å
N ×2; neighbours 2 Mo at 1.94 Å, 4 Ba at 2.87–3.55 Å
Volume 252.7 Å³ per formula unit, formation energy -1183 kJ/mol

LiBaN
Space group Pnma (No. 62), 12 atoms in the conventional cell
Cell: a = 9.935 Å, b = 3.814 Å, c = 5.867 Å
Ba ×4; neighbours 4 N at 2.73–2.85 Å
Li ×4; neighbours 3 N at 2.06–2.14 Å
N ×4; neighbours 3 Li at 2.06–2.14 Å, 4 Ba at 2.73–2.85 Å
Volume 55.6 Å³ per formula unit, formation energy -136 kJ/mol

Na11Li5Ba14N6
Space group F-43m (No. 216), 144 atoms in the conventional cell
Cell: a = 17.624 Å
Ba ×24; neighbours 1 N at 2.46 Å, 7 Na at 3.75–4.46 Å, 4 Ba at 4.14 Å
Ba ×16; neighbours 3 N at 2.68 Å, 1 Li at 3.14 Å, 6 Ba at 3.64–4.14 Å, 6 Na at 4.17–4.33 Å
Ba ×16; neighbours 3 N at 2.69 Å, 4 Li at 3.16–4.25 Å, 6 Ba at 3.64–4.14 Å, 3 Na at 4.01 Å
Na ×16; neighbours 6 Na at 3.74–3.91 Å, 6 Ba at 4.33 Å
Na ×24; neighbours 2 Li at 3.48 Å, 2 Na at 3.74 Å, 8 Ba at 4.01–4.46 Å
Na ×4; neighbours 6 Ba at 3.75 Å
Li ×16; neighbours 3 Na at 3.48 Å, 3 Ba at 4.25 Å
Li ×4; neighbours 8 Ba at 3.14–3.16 Å
N ×24; neighbours 5 Ba at 2.46–2.69 Å
Volume 1368.5 Å³ per formula unit, formation energy -893 kJ/mol